## Crystal structures (calculated, ±0.05 eV/atom)

Ca4Mn3AlO11
Space group P1 (No. 1), 152 atoms in the conventional cell
Cell: a = 10.567 Å, b = 10.576 Å, c = 14.890 Å, α = 89.84 °, β = 89.86 °, γ = 89.83 °
Ca: neighbours 7 to 12 O at 2.23–3.15 Å
Mn: neighbours 5 to 6 O at 1.81–2.40 Å
Al: neighbours 4 to 6 O at 1.72–1.99 Å
O: neighbours 0 to 2 Mn at 1.81–2.40 Å, 2 to 4 Ca at 2.23–3.15 Å, 0 to 2 Al at 1.72–1.99 Å
Volume 208.0 Å³ per formula unit, formation energy -2.739 eV/atom

Rb2NbF6
Space group P-3m1 (No. 164), 9 atoms in the conventional cell
Cell: a = 6.105 Å, c = 4.576 Å
Rb ×2 at 0.3333 0.6667 0.2025
Nb ×1 at 0.0000 0.0000 0.5000
F ×6 at 0.8397 0.1603 0.2784
Volume 147.7 Å³ per formula unit, formation energy -3.187 eV/atom

Cr5B2Si
Space group I4/mcm (No. 140), 32 atoms in the conventional cell
Cell: a = 5.605 Å, c = 10.430 Å
Cr ×16 at 0.1674 0.6674 0.1375
Cr ×4 at 0.0000 0.0000 0.0000
Si ×4 at 0.0000 0.0000 0.2500
B ×8 at 0.1183 0.6183 0.5000
Volume 81.9 Å³ per formula unit, formation energy -0.352 eV/atom

SiO2
Space group Imm2 (No. 44), 108 atoms in the conventional cell
Cell: a = 7.497 Å, b = 14.254 Å, c = 18.901 Å
Si ×8 at 0.2944 0.6968 0.3143
Si ×8 at 0.2064 0.2015 0.4571
Si ×4 at 0.5000 0.7030 0.5521
Si ×4 at 0.5000 0.1996 0.7021
Si ×4 at 0.7056 0.0000 0.8846
Si ×4 at 0.2051 0.0000 0.5134
Si ×2 at 0.5000 0.0000 0.6325
Si ×2 at 0.0000 0.0000 0.0035
O ×8 at 0.6755 0.2242 0.7471
O ×8 at 0.2550 0.7690 0.3777
O ×4 at 0.0000 0.2034 0.7921
O ×8 at 0.7479 0.0914 0.8382
O ×8 at 0.2464 0.0912 0.4660
O ×8 at 0.3242 0.2604 0.5121
O ×4 at 0.0000 0.2232 0.4733
O ×4 at 0.5000 0.5907 0.5532
O ×4 at 0.5000 0.7386 0.6320
O ×4 at 0.5000 0.0900 0.6829
O ×2 at 0.5000 0.0000 0.9081
O ×4 at 0.8246 0.0000 0.9549
O ×2 at 0.0000 0.0000 0.5383
O ×4 at 0.3250 0.0000 0.5835
Volume 56.1 Å³ per formula unit, formation energy -3.154 eV/atom

* * *

### Mg14CrZn
Space group P-6m2 (No. 187), 16 atoms in the conventional cell
Cell: a = 6.273 Å, c = 10.061 Å
Mg ×3 at 0.6654 0.8327 0.0000
Mg ×3 at 0.6677 0.8339 0.5000
Mg ×6 at 0.8291 0.1709 0.2495
Mg ×2 at 0.3333 0.6667 0.2502
Zn ×1 at 0.6667 0.3333 0.0000
Cr ×1 at 0.6667 0.3333 0.5000
Volume 342.9 Å³ per formula unit, formation energy 0.064 eV/atom

### CuYb2TiO6
Space group P-6m2 (No. 187), 10 atoms in the conventional cell
Cell: a = 3.578 Å, c = 10.998 Å
Yb ×2 at 0.6667 0.3333 0.2210
Ti ×1 at 0.0000 0.0000 0.5000
Cu ×1 at 0.3333 0.6667 0.0000
O ×2 at 0.0000 0.0000 0.3335
O ×2 at 0.3333 0.6667 0.8287
O ×1 at 0.6667 0.3333 0.5000
O ×1 at 0.6667 0.3333 0.0000
Volume 122.0 Å³ per formula unit, formation energy -2.854 eV/atom

### SrMg5N4
Space group Pmmn (No. 59), 20 atoms in the conventional cell, origin choice 2
Cell: a = 6.745 Å, b = 8.183 Å, c = 5.241 Å
Sr ×2 at 0.2500 0.7500 0.2874
Mg ×8 at 0.5032 0.5695 0.7359
Mg ×2 at 0.7500 0.7500 0.2315
N ×4 at 0.9904 0.7500 0.9937
N ×4 at 0.7500 0.5225 0.4768
Volume 144.6 Å³ per formula unit, formation energy -0.596 eV/atom

### RbReO2
Space group I4_1/amd (No. 141), 32 atoms in the conventional cell, origin choice 2
Cell: a = 6.643 Å, c = 11.820 Å
Rb ×8 at 0.5000 0.0000 0.0000
Re ×8 at 0.0000 0.5000 0.0000
O ×16 at 0.1845 0.2500 0.0040
Volume 65.2 Å³ per formula unit, formation energy -0.855 eV/atom